# Relaxed crystal structures (computed, ±0.05 eV/atom)

WAg3
Space group Fm-3m (No. 225), 16 atoms in the conventional cell
Cell: a = 6.405 Å
Ag ×8 at 0.2500 0.7500 0.7500; neighbours 4 W at 2.77 Å, 10 Ag at 2.77–3.20 Å
Ag ×4 at 0.5000 0.5000 0.5000; neighbours 8 Ag at 2.77 Å, 6 W at 3.20 Å
W ×4 at 0.5000 0.5000 0.0000; neighbours 14 Ag at 2.77–3.20 Å
Volume 65.7 Å³ per formula unit, formation energy 0.878 eV/atom

---

Lu2Mn3Si5
Space group P4/mnc (No. 128), 40 atoms in the conventional cell
Cell: a = 10.469 Å, c = 5.334 Å
Lu ×8 at 0.0745 0.2375 0.5000; neighbours 9 Si at 2.74–3.08 Å, 7 Mn at 3.02–3.50 Å, 4 Lu at 3.68–3.85 Å
Mn ×8 at 0.3789 0.3566 0.5000; neighbours 6 Si at 2.36–2.40 Å, 2 Mn at 2.78 Å, 5 Lu at 3.02–3.50 Å
Mn ×4 at 0.0000 0.5000 0.2500; neighbours 6 Si at 2.37–2.60 Å, 2 Mn at 2.67 Å, 4 Lu at 3.15 Å
Si ×8 at 0.1758 0.6758 0.2500; neighbours 3 Mn at 2.38–2.60 Å, 2 Si at 2.50 Å, 4 Lu at 3.00–3.08 Å
Si ×4 at 0.0000 0.0000 0.2576; neighbours 4 Mn at 2.40 Å, 1 Si at 2.59 Å, 4 Lu at 2.91 Å
Si ×8 at 0.1854 0.4742 0.5000; neighbours 4 Mn at 2.36 Å, 2 Si at 2.50 Å, 3 Lu at 2.74–2.83 Å
Volume 146.1 Å³ per formula unit, formation energy -0.597 eV/atom

---

MgTa5P9O36
Space group P3c1 (No. 158), 102 atoms in the conventional cell
Cell: a = 8.634 Å, c = 22.135 Å
Mg ×2 at 0.0000 0.0000 0.6935; neighbours 6 O at 2.01–2.05 Å
Ta ×2 at 0.3333 0.6667 0.3576; neighbours 6 O at 1.92–1.98 Å
Ta ×2 at 0.3333 0.6667 0.6433; neighbours 6 O at 1.95 Å
Ta ×2 at 0.0000 0.0000 0.9775; neighbours 6 O at 1.95–1.97 Å
Ta ×2 at 0.6667 0.3333 0.0246; neighbours 6 O at 1.90–1.99 Å
Ta ×2 at 0.6667 0.3333 0.3037; neighbours 6 O at 1.90–2.01 Å
P ×6 at 0.6201 0.6721 0.2499; neighbours 4 O at 1.46–1.56 Å
P ×6 at 0.2793 0.0014 0.5861; neighbours 4 O at 1.46–1.56 Å
P ×6 at 0.9482 0.3299 0.9151; neighbours 4 O at 1.52 Å
O ×6 at 0.5149 0.6666 0.3075; neighbours 1 P at 1.55 Å, 1 Ta at 1.92 Å
O ×6 at 0.1335 0.6245 0.6961; neighbours 1 P at 1.54 Å, 1 Ta at 1.96 Å
O ×6 at 0.2123 0.0526 0.6387; neighbours 1 P at 1.46 Å, 1 Mg at 2.05 Å
O ×6 at 0.8008 0.9660 0.0279; neighbours 1 P at 1.56 Å, 1 Ta at 1.95 Å
O ×6 at 0.8633 0.3634 0.9699; neighbours 1 P at 1.52 Å, 1 Ta at 1.99 Å
O ×6 at 0.4705 0.3094 0.3589; neighbours 1 P at 1.52 Å, 1 Ta at 2.01 Å
O ×6 at 0.3478 0.4866 0.4087; neighbours 1 P at 1.53 Å, 1 Ta at 1.98 Å
O ×6 at 0.2956 0.8324 0.5941; neighbours 1 P at 1.54 Å, 1 Ta at 1.95 Å
O ×6 at 0.0550 0.8422 0.7452; neighbours 1 P at 1.46 Å, 1 Mg at 2.01 Å
O ×6 at 0.9577 0.1598 0.9252; neighbours 1 P at 1.53 Å, 1 Ta at 1.97 Å
O ×6 at 0.6840 0.1543 0.0694; neighbours 1 P at 1.56 Å, 1 Ta at 1.90 Å
O ×6 at 0.6461 0.5071 0.2570; neighbours 1 P at 1.56 Å, 1 Ta at 1.90 Å
Volume 714.5 Å³ per formula unit, formation energy -2.771 eV/atom

---

Rb2LiYF6
Space group Fm-3m (No. 225), 40 atoms in the conventional cell
Cell: a = 8.484 Å
Rb ×8 at 0.2500 0.2500 0.7500; neighbours 12 F at 3.00 Å
Li ×4 at 0.0000 0.0000 0.5000; neighbours 6 F at 2.09 Å
Y ×4 at 0.5000 0.0000 0.5000; neighbours 6 F at 2.15 Å
F ×24 at 0.7540 0.0000 0.5000; neighbours 1 Li at 2.09 Å, 1 Y at 2.15 Å, 4 Rb at 3.00 Å
Volume 152.6 Å³ per formula unit, formation energy -3.614 eV/atom

---

YbGa2
Space group P6/mmm (No. 191), 3 atoms in the conventional cell
Cell: a = 4.399 Å, c = 3.595 Å
Yb ×1 at 0.0000 0.0000 0.0000; neighbours 12 Ga at 3.11 Å, 8 Yb at 3.60–4.40 Å
Ga ×2 at 0.3333 0.6667 0.5000; neighbours 3 Ga at 2.54 Å, 6 Yb at 3.11 Å
Volume 60.2 Å³ per formula unit, formation energy -0.573 eV/atom

---

TlSO3F
Space group Pnma (No. 62), 24 atoms in the conventional cell
Cell: a = 5.177 Å, b = 5.498 Å, c = 13.323 Å
Tl ×4 at 0.9543 0.2500 0.8665; neighbours 7 O at 2.91–3.02 Å
S ×4 at 0.4179 0.7500 0.8723; neighbours 3 O at 1.44 Å, 1 F at 1.59 Å
O ×4 at 0.1616 0.7500 0.9149; neighbours 1 S at 1.44 Å, 3 Tl at 2.97–3.02 Å
O ×8 at 0.4899 0.9718 0.8226; neighbours 1 S at 1.44 Å, 2 Tl at 2.91–2.95 Å
F ×4 at 0.5978 0.7500 0.9688; neighbours 1 S at 1.59 Å
Volume 94.8 Å³ per formula unit, formation energy -1.591 eV/atom

---

Rb2Be3Mn2F12
Space group P2_13 (No. 198), 76 atoms in the conventional cell
Cell: a = 10.163 Å
Rb ×4 at 0.5442 0.5442 0.5442; neighbours 9 F at 2.91–3.16 Å
Rb ×4 at 0.3117 0.3117 0.3117; neighbours 15 F at 2.94–3.42 Å
Mn ×4 at 0.8320 0.8320 0.8320; neighbours 6 F at 2.08–2.10 Å
Mn ×4 at 0.0945 0.0945 0.0945; neighbours 6 F at 2.10 Å
Be ×12 at 0.5159 0.7165 0.8755; neighbours 4 F at 1.53–1.55 Å
F ×12 at 0.5042 0.5736 0.8262; neighbours 1 Be at 1.54 Å, 1 Mn at 2.10 Å, 2 Rb at 2.91–3.42 Å
F ×12 at 0.7627 0.9991 0.9327; neighbours 1 Be at 1.54 Å, 1 Mn at 2.10 Å, 3 Rb at 3.16–3.31 Å
F ×12 at 0.5435 0.3102 0.7285; neighbours 1 Be at 1.55 Å, 1 Mn at 2.11 Å, 2 Rb at 3.02 Å
F ×12 at 0.6589 0.7513 0.9068; neighbours 1 Be at 1.53 Å, 1 Mn at 2.08 Å, 1 Rb at 2.94 Å
Volume 262.4 Å³ per formula unit, formation energy -3.333 eV/atom

---

Na8Zn3GeP6O24
Space group P3 (No. 143), 126 atoms in the conventional cell
Cell: a = 8.818 Å, c = 21.173 Å
Na ×3 at 0.6395 0.9946 0.2509; neighbours 8 O at 2.30–2.89 Å
Na ×3 at 0.6843 0.6633 0.7372; neighbours 7 O at 2.26–2.90 Å
Na ×3 at 0.2906 0.3305 0.5819; neighbours 8 O at 2.34–2.95 Å
Na ×3 at 0.2909 0.9572 0.0889; neighbours 7 O at 2.30–3.03 Å
Na ×3 at 0.9659 0.6747 0.9137; neighbours 7 O at 2.35–2.59 Å
Na ×3 at 0.9962 0.3162 0.4018; neighbours 9 O at 2.30–2.98 Å
Na ×1 at 0.0000 0.0000 0.4936; neighbours 6 O at 2.35 Å
Na ×1 at 0.0000 0.0000 0.9980; neighbours 6 O at 2.29–2.56 Å
Na ×1 at 0.6667 0.3333 0.8272; neighbours 6 O at 2.41–2.47 Å
Na ×1 at 0.6667 0.3333 0.3322; neighbours 6 O at 2.31–2.45 Å
Na ×1 at 0.3333 0.6667 0.1665; neighbours 6 O at 2.29–2.41 Å
Na ×1 at 0.3333 0.6667 0.6649; neighbours 6 O at 2.36–2.59 Å
Zn ×1 at 0.0000 0.0000 0.3453; neighbours 6 O at 1.96–2.22 Å
Zn ×1 at 0.0000 0.0000 0.8436; neighbours 6 O at 2.00–2.20 Å
Zn ×1 at 0.0000 0.0000 0.6443; neighbours 6 O at 2.12–2.16 Å
Zn ×1 at 0.0000 0.0000 0.1496; neighbours 6 O at 1.99–2.27 Å
Zn ×1 at 0.6667 0.3333 0.6819; neighbours 6 O at 1.95–2.23 Å
Zn ×1 at 0.6667 0.3333 0.1906; neighbours 6 O at 2.00–2.13 Å
Zn ×1 at 0.3333 0.6667 0.0230; neighbours 6 O at 2.03–2.09 Å
Zn ×1 at 0.3333 0.6667 0.5152; neighbours 6 O at 2.00–2.28 Å
Zn ×1 at 0.3333 0.6667 0.3139; neighbours 6 O at 2.09–2.11 Å
Ge ×1 at 0.6667 0.3333 0.9825; neighbours 6 O at 1.82–2.00 Å
Ge ×1 at 0.6667 0.3333 0.4819; neighbours 6 O at 1.86–1.88 Å
Ge ×1 at 0.3333 0.6667 0.8216; neighbours 6 O at 1.89 Å
P ×3 at 0.2959 0.9929 0.2482; neighbours 4 O at 1.52 Å
P ×3 at 0.2996 0.3152 0.7535; neighbours 4 O at 1.52–1.58 Å
P ×3 at 0.9512 0.3233 0.5839; neighbours 4 O at 1.51–1.56 Å
P ×3 at 0.9537 0.6240 0.0822; neighbours 4 O at 1.49–1.60 Å
P ×3 at 0.6190 0.6551 0.9210; neighbours 4 O at 1.49–1.58 Å
P ×3 at 0.6319 0.9750 0.4211; neighbours 4 O at 1.52–1.58 Å
O ×3 at 0.1824 0.9659 0.3060; neighbours 1 P at 1.52 Å, 1 Zn at 1.96 Å, 2 Na at 2.30–2.72 Å
O ×3 at 0.2282 0.1859 0.8083; neighbours 1 P at 1.53 Å, 1 Zn at 2.00 Å, 2 Na at 2.40–2.59 Å
O ×3 at 0.7677 0.9566 0.6943; neighbours 1 P at 1.53 Å, 1 Zn at 2.16 Å, 3 Na at 2.48–2.90 Å
O ×3 at 0.7843 0.8050 0.1876; neighbours 1 P at 1.53 Å, 1 Zn at 1.99 Å, 2 Na at 2.30–2.89 Å
O ×3 at 0.8460 0.2962 0.6435; neighbours 1 P at 1.51 Å, 1 Zn at 1.95 Å, 2 Na at 2.27–2.88 Å
O ×3 at 0.8559 0.5282 0.1402; neighbours 1 P at 1.49 Å, 1 Zn at 2.00 Å, 2 Na at 2.63–3.03 Å
O ×3 at 0.4781 0.3268 0.0200; neighbours 1 P at 1.60 Å, 1 Ge at 1.82 Å, 1 Na at 2.56 Å
O ×3 at 0.4747 0.1616 0.5257; neighbours 1 P at 1.56 Å, 1 Ge at 1.86 Å, 2 Na at 2.95–2.96 Å
O ×3 at 0.5457 0.6759 0.9819; neighbours 1 P at 1.49 Å, 1 Zn at 2.03 Å, 1 Na at 2.46 Å
O ×3 at 0.5541 0.8651 0.4805; neighbours 1 P at 1.53 Å, 1 Zn at 2.00 Å, 2 Na at 2.34–2.94 Å
O ×3 at 0.1120 0.6289 0.3638; neighbours 1 P at 1.52 Å, 1 Zn at 2.09 Å, 3 Na at 2.54–2.98 Å
O ×3 at 0.1268 0.5215 0.8672; neighbours 1 P at 1.57 Å, 1 Ge at 1.89 Å, 1 Na at 2.59 Å
O ×3 at 0.9859 0.8058 0.4149; neighbours 1 P at 1.52 Å, 1 Zn at 2.22 Å, 3 Na at 2.33–2.58 Å
O ×3 at 0.0271 0.2069 0.9085; neighbours 1 P at 1.52 Å, 1 Zn at 2.20 Å, 3 Na at 2.35–2.56 Å
O ×3 at 0.9840 0.1694 0.5771; neighbours 1 P at 1.53 Å, 1 Zn at 2.12 Å, 3 Na at 2.34–2.45 Å
O ×3 at 0.9711 0.8037 0.0742; neighbours 1 P at 1.52 Å, 1 Zn at 2.27 Å, 3 Na at 2.29–2.46 Å
O ×3 at 0.6269 0.1200 0.7480; neighbours 1 P at 1.52 Å, 1 Zn at 2.23 Å, 3 Na at 2.26–2.70 Å
O ×3 at 0.7035 0.5340 0.2551; neighbours 1 P at 1.54 Å, 1 Zn at 2.13 Å, 3 Na at 2.31–2.66 Å
O ×3 at 0.6494 0.4937 0.9198; neighbours 1 P at 1.58 Å, 1 Ge at 2.00 Å, 3 Na at 2.43–2.50 Å
O ×3 at 0.6352 0.1551 0.4252; neighbours 1 P at 1.58 Å, 1 Ge at 1.88 Å, 3 Na at 2.45–2.81 Å
O ×3 at 0.3614 0.4949 0.0834; neighbours 1 P at 1.53 Å, 1 Zn at 2.09 Å, 3 Na at 2.39–2.44 Å
O ×3 at 0.3726 0.8757 0.5873; neighbours 1 P at 1.53 Å, 1 Zn at 2.28 Å, 3 Na at 2.34–2.54 Å
O ×3 at 0.3383 0.8446 0.2460; neighbours 1 P at 1.53 Å, 1 Zn at 2.11 Å, 3 Na at 2.29–2.56 Å
O ×3 at 0.2760 0.4787 0.7654; neighbours 1 P at 1.58 Å, 1 Ge at 1.89 Å, 2 Na at 2.35–2.59 Å
Volume 475.2 Å³ per formula unit, formation energy -2.407 eV/atom


# Relaxed crystal structure (±1.2 kcal/mol per atom)

### Li5CuH2O4
Space group Pnma (No. 62), 48 atoms in the conventional cell
Cell: a = 5.764 Å, b = 7.255 Å, c = 10.335 Å
Li ×4 at 0.0502 0.2500 0.5378; neighbours 4 O at 1.86–2.18 Å
Li ×4 at 0.0796 0.7500 0.7148; neighbours 4 O at 2.02–2.12 Å
Li ×4 at 0.9414 0.7500 0.2343; neighbours 3 O at 1.87–1.89 Å
Li ×8 at 0.3001 0.0052 0.8476; neighbours 4 O at 1.89–2.02 Å
Cu ×4 at 0.9932 0.2500 0.0239; neighbours 2 O at 1.79–1.82 Å
H ×8 at 0.2472 0.9969 0.6088; neighbours 1 O at 0.96 Å
O ×8 at 0.1394 0.0333 0.6753; neighbours 1 H at 0.96 Å, 5 Li at 1.89–2.18 Å
O ×4 at 0.2379 0.2500 0.9166; neighbours 1 Cu at 1.79 Å, 4 Li at 1.86–1.95 Å
O ×4 at 0.2698 0.7500 0.8791; neighbours 1 Cu at 1.82 Å, 5 Li at 1.89–2.03 Å
Volume 108.1 Å³ per formula unit, formation energy -467 kcal/mol